# Crystal structures (calculated, machine-learned potential, ±0.03 eV/atom)

### K3ScSi2O7
Space group P6_3/mmc (No. 194), 26 atoms in the conventional cell
Cell: a = 5.592 Å, c = 13.658 Å
K ×4 at 0.6667 0.3333 0.9082; neighbours 9 O at 2.80–2.95 Å
K ×2 at 0.0000 0.0000 0.7500; neighbours 9 O at 2.74–3.23 Å
Sc ×2 at 0.0000 0.0000 0.0000; neighbours 6 O at 2.11 Å
Si ×4 at 0.6667 0.3333 0.1292; neighbours 4 O at 1.62–1.65 Å
O ×12 at 0.1748 0.8252 0.9076; neighbours 1 Si at 1.62 Å, 1 Sc at 2.11 Å, 4 K at 2.74–2.95 Å
O ×2 at 0.3333 0.6667 0.7500; neighbours 2 Si at 1.65 Å, 3 K at 3.23 Å
Volume 185.0 Å³ per formula unit, formation energy -3.040 eV/atom

### Tb14Ti10O41
Space group Cm (No. 8), 130 atoms in the conventional cell
Cell: a = 12.566 Å, b = 7.206 Å, c = 17.580 Å, β = 90.88 °
Tb ×2 at 0.1597 0.0000 0.1798; neighbours 7 O at 2.20–2.46 Å
Tb ×2 at 0.4835 0.5000 0.0022; neighbours 8 O at 2.19–3.19 Å
Tb ×4 at 0.4071 0.2503 0.1619; neighbours 8 O at 2.20–2.69 Å
Tb ×2 at 0.0027 0.5000 0.5048; neighbours 8 O at 2.18–2.68 Å
Tb ×2 at 0.3476 0.0000 0.3324; neighbours 8 O at 2.18–2.72 Å
Tb ×4 at 0.2458 0.7541 0.4917; neighbours 8 O at 2.22–3.08 Å
Tb ×2 at 0.1902 0.5000 0.6604; neighbours 7 O at 2.14–3.08 Å
Tb ×4 at 0.0741 0.2495 0.8368; neighbours 7 O at 2.23–2.65 Å
Tb ×2 at 0.1530 0.0000 0.6658; neighbours 8 O at 2.23–3.21 Å
Tb ×2 at 0.3158 0.0000 0.8535; neighbours 7 O at 2.18–2.41 Å
Tb ×2 at 0.3379 0.5000 0.8204; neighbours 7 O at 2.12–3.14 Å
Ti ×4 at 0.2398 0.2580 0.9996; neighbours 6 O at 1.86–2.10 Å
Ti ×2 at 0.4945 0.0000 0.0057; neighbours 6 O at 1.91–2.06 Å
Ti ×4 at 0.0797 0.2495 0.3338; neighbours 6 O at 1.89–2.05 Å
Ti ×2 at 0.0063 0.0000 0.5017; neighbours 6 O at 1.85–2.07 Å
Ti ×2 at 0.1624 0.5000 0.1703; neighbours 6 O at 1.89–2.15 Å
Ti ×2 at 0.3319 0.5000 0.3345; neighbours 6 O at 1.92–2.06 Å
Ti ×4 at 0.4180 0.2364 0.6700; neighbours 6 O at 1.88–2.13 Å
O ×2 at 0.2342 0.0000 0.9766; neighbours 2 Ti at 1.90 Å, 2 Tb at 2.41–3.19 Å
O ×4 at 0.1017 0.6984 0.2249; neighbours 2 Ti at 1.89–1.98 Å, 2 Tb at 2.43–2.69 Å
O ×4 at 0.3989 0.2004 0.0255; neighbours 2 Ti at 1.91–2.09 Å, 2 Tb at 2.43–2.44 Å
O ×2 at 0.4993 0.5000 0.1274; neighbours 4 Tb at 2.20–2.23 Å
O ×2 at 0.0314 0.5000 0.3539; neighbours 2 Ti at 1.94 Å, 2 Tb at 2.33–2.68 Å
O ×2 at 0.0279 0.5000 0.1121; neighbours 2 Ti at 1.91–1.96 Å, 2 Tb at 2.52 Å
O ×4 at 0.4664 0.6902 0.5663; neighbours 2 Ti at 1.85–2.00 Å, 3 Tb at 2.52–3.21 Å
O ×4 at 0.4334 0.7021 0.3051; neighbours 2 Ti at 1.93–2.01 Å, 2 Tb at 2.45–2.56 Å
O ×2 at 0.3019 0.5000 0.2192; neighbours 2 Ti at 1.94–2.06 Å, 2 Tb at 2.46 Å
O ×4 at 0.2286 0.7310 0.1100; neighbours 2 Ti at 1.95–2.15 Å, 2 Tb at 2.41–2.46 Å
O ×4 at 0.2376 0.7020 0.3576; neighbours 2 Ti at 1.92–2.05 Å, 2 Tb at 2.39–2.60 Å
O ×2 at 0.3324 0.0000 0.2090; neighbours 4 Tb at 2.18–2.22 Å
O ×2 at 0.3417 0.0000 0.4570; neighbours 4 Tb at 2.18–2.23 Å
O ×2 at 0.3839 0.5000 0.6919; neighbours 2 Ti at 1.99 Å, 2 Tb at 2.34–2.49 Å
O ×2 at 0.3705 0.5000 0.4429; neighbours 2 Ti at 1.96–1.98 Å, 2 Tb at 2.57 Å
O ×4 at 0.2745 0.2233 0.6322; neighbours 1 Ti at 1.91 Å, 3 Tb at 2.30–2.50 Å
O ×4 at 0.2427 0.2880 0.8811; neighbours 1 Ti at 2.10 Å, 3 Tb at 2.22–2.32 Å
O ×2 at 0.1549 0.0000 0.5379; neighbours 1 Ti at 1.96 Å, 3 Tb at 2.25–2.27 Å
O ×2 at 0.1330 0.0000 0.3084; neighbours 2 Ti at 1.97 Å, 2 Tb at 2.29–2.72 Å
O ×4 at 0.0690 0.2170 0.4400; neighbours 2 Ti at 1.89–2.07 Å, 2 Tb at 2.40–2.49 Å
O ×4 at 0.0802 0.2760 0.7067; neighbours 1 Ti at 2.13 Å, 3 Tb at 2.28–2.31 Å
O ×2 at 0.1715 0.5000 0.5391; neighbours 4 Tb at 2.14–2.22 Å
O ×2 at 0.1633 0.0000 0.7925; neighbours 4 Tb at 2.18–2.26 Å
O ×4 at 0.0926 0.7242 0.9866; neighbours 2 Ti at 1.86–2.06 Å, 2 Tb at 2.43–2.65 Å
O ×2 at 0.4482 0.0000 0.6298; neighbours 2 Ti at 1.88 Å, 2 Tb at 2.31–3.08 Å
O ×2 at 0.4903 0.0000 0.8941; neighbours 1 Ti at 1.96 Å, 3 Tb at 2.30–2.33 Å
O ×4 at 0.3971 0.2102 0.7756; neighbours 1 Ti at 1.89 Å, 3 Tb at 2.29–2.47 Å
O ×2 at 0.4874 0.5000 0.8778; neighbours 4 Tb at 2.12–2.23 Å
O ×2 at 0.3015 0.5000 0.9965; neighbours 2 Ti at 1.91 Å, 2 Tb at 2.29–3.14 Å
Volume 795.8 Å³ per formula unit, formation energy -3.610 eV/atom

### PrGaO3
Space group P4mm (No. 99), 5 atoms in the conventional cell
Cell: a = 3.718 Å, c = 4.405 Å
Pr ×1 at 0.5000 0.5000 0.7031; neighbours 8 O at 2.40–2.69 Å
Ga ×1 at 0.0000 0.0000 0.2508; neighbours 5 O at 1.85–1.92 Å
O ×2 at 0.0000 0.5000 0.3580; neighbours 2 Ga at 1.92 Å, 2 Pr at 2.40 Å
O ×1 at 0.0000 0.0000 0.8303; neighbours 1 Ga at 1.85 Å, 4 Pr at 2.69 Å
Volume 60.9 Å³ per formula unit, formation energy -2.967 eV/atom

### Li4Ni3Mn2Fe3O16
Space group Cm (No. 8), 56 atoms in the conventional cell
Cell: a = 9.992 Å, b = 5.656 Å, c = 9.164 Å, β = 90.51 °
Li ×2 at 0.3411 0.0000 0.1057; neighbours 4 O at 1.90 Å
Li ×2 at 0.0108 0.0000 0.0083; neighbours 4 O at 1.75–1.96 Å
Li ×2 at 0.4959 0.5000 0.5039; neighbours 4 O at 1.74–1.92 Å
Li ×2 at 0.1556 0.5000 0.5987; neighbours 4 O at 1.87–1.94 Å
Mn ×2 at 0.3221 0.0000 0.5130; neighbours 6 O at 1.90–1.93 Å
Mn ×2 at 0.1795 0.5000 0.0165; neighbours 6 O at 1.87–1.99 Å
Fe ×4 at 0.4191 0.7549 0.7872; neighbours 6 O at 1.93–2.06 Å
Fe ×2 at 0.3281 0.5000 0.2879; neighbours 6 O at 1.86–1.88 Å
Ni ×2 at 0.1746 0.0000 0.7880; neighbours 6 O at 1.83–1.94 Å
Ni ×4 at 0.0841 0.2533 0.2868; neighbours 6 O at 1.86–2.13 Å
O ×4 at 0.4008 0.7457 0.4028; neighbours 1 Fe at 1.88 Å, 1 Li at 1.92 Å, 1 Mn at 1.93 Å, 1 Ni at 2.13 Å
O ×2 at 0.4726 0.0000 0.6410; neighbours 1 Li at 1.87 Å, 1 Mn at 1.90 Å, 2 Fe at 2.00 Å
O ×2 at 0.3314 0.0000 0.8980; neighbours 1 Ni at 1.86 Å, 1 Li at 1.90 Å, 2 Fe at 1.93 Å
O ×2 at 0.0123 0.0000 0.6930; neighbours 1 Li at 1.74 Å, 1 Ni at 1.83 Å, 2 Fe at 1.93 Å
O ×2 at 0.4960 0.5000 0.1979; neighbours 1 Li at 1.75 Å, 2 Ni at 1.87 Å, 1 Fe at 1.88 Å
O ×4 at 0.2509 0.7831 0.6559; neighbours 1 Ni at 1.89 Å, 1 Li at 1.93 Å, 1 Mn at 1.93 Å, 1 Fe at 2.06 Å
O ×2 at 0.3365 0.5000 0.9074; neighbours 1 Mn at 1.87 Å, 1 Li at 1.96 Å, 2 Fe at 2.00 Å
O ×2 at 0.1568 0.0000 0.4033; neighbours 1 Li at 1.86 Å, 2 Ni at 1.93 Å, 1 Mn at 1.93 Å
O ×4 at 0.2508 0.2841 0.1563; neighbours 1 Fe at 1.88 Å, 1 Li at 1.90 Å, 1 Mn at 1.90 Å, 1 Ni at 2.07 Å
O ×2 at 0.1667 0.5000 0.3869; neighbours 1 Fe at 1.86 Å, 2 Ni at 1.86 Å, 1 Li at 1.94 Å
O ×4 at 0.0943 0.2488 0.9045; neighbours 1 Li at 1.90 Å, 1 Ni at 1.94 Å, 1 Mn at 1.94 Å, 1 Fe at 2.05 Å
O ×2 at 0.0278 0.5000 0.1556; neighbours 1 Li at 1.92 Å, 2 Ni at 1.92 Å, 1 Mn at 1.99 Å
Volume 258.9 Å³ per formula unit, formation energy -1.614 eV/atom

# Crystal structures (±0.05 eV/atom)

NaCo2H3Se2O10
Space group Cm (No. 8), 36 atoms in the conventional cell
Cell: a = 8.899 Å, b = 6.339 Å, c = 7.500 Å, β = 115.06 °
Na ×2 at 0.0052 0.5000 0.5023
Co ×4 at 0.2528 0.2539 0.0065
H ×2 at 0.1884 0.5000 0.2249
H ×2 at 0.8121 0.5000 0.7730
H ×2 at 0.9799 0.5000 0.9840
Se ×2 at 0.5940 0.5000 0.2989
Se ×2 at 0.4173 0.5000 0.7091
O ×2 at 0.6893 0.5000 0.1494
O ×2 at 0.3264 0.5000 0.8626
O ×2 at 0.1557 0.5000 0.0839
O ×2 at 0.8496 0.5000 0.9161
O ×2 at 0.7396 0.5000 0.5194
O ×2 at 0.2709 0.5000 0.4899
O ×4 at 0.9788 0.2130 0.2554
O ×4 at 0.0337 0.7877 0.7510
Volume 191.6 Å³ per formula unit, formation energy -1.216 eV/atom

---

LiBa3As2O8
Space group Cm (No. 8), 28 atoms in the conventional cell
Cell: a = 10.119 Å, b = 5.651 Å, c = 8.166 Å, β = 117.30 °
Ba ×2 at 0.2827 0.5000 0.3753
Ba ×2 at 0.7031 0.5000 0.6140
Ba ×2 at 0.4909 0.5000 0.0162
Li ×2 at 0.4889 0.0000 0.4828
As ×2 at 0.6020 0.0000 0.8027
As ×2 at 0.3721 0.0000 0.1697
O ×2 at 0.2111 0.5000 0.0280
O ×2 at 0.8970 0.5000 0.9685
O ×4 at 0.4935 0.2413 0.7115
O ×2 at 0.7107 0.0000 0.6916
O ×2 at 0.2713 0.0000 0.3284
O ×4 at 0.4908 0.7691 0.2998
Volume 207.5 Å³ per formula unit, formation energy -2.408 eV/atom